## Relaxed crystal structures (calculated, machine-learned potential, ±0.07 eV per atom)

MgZn
Space group P-6m2 (No. 187), 2 atoms in the conventional cell
Cell: a = 3.070 Å, c = 4.510 Å
Mg ×1 at 0.0000 0.0000 0.0000; neighbours 6 Zn at 2.87 Å, 6 Mg at 3.07 Å
Zn ×1 at 0.6667 0.3333 0.5000; neighbours 6 Mg at 2.87 Å
Volume 36.8 Å³ per formula unit, formation energy 0.03 eV per formula unit

MgPa3
Space group I4/mmm (No. 139), 8 atoms in the conventional cell
Cell: a = 4.604 Å, c = 9.208 Å
Mg ×2 at 0.0000 0.0000 0.0000; neighbours 12 Pa at 3.26 Å
Pa ×2 at 0.5000 0.5000 0.0000; neighbours 12 Pa at 3.26–4.60 Å, 4 Mg at 3.26 Å
Pa ×4 at 0.0000 0.5000 0.2500; neighbours 14 Pa at 3.26–4.60 Å, 4 Mg at 3.26 Å
Volume 97.6 Å³ per formula unit, formation energy 0.55 eV per formula unit

LaCrWO6
Space group P1 (No. 1), 9 atoms in the conventional cell
Cell: a = 5.399 Å, b = 5.408 Å, c = 5.408 Å, α = 119.79 °, β = 119.84 °, γ = 90.26 °
La ×1 at 0.7618 0.7561 0.0148; neighbours 12 O at 2.43–2.99 Å
Cr ×1 at 0.5106 0.0014 0.5114; neighbours 6 O at 1.95 Å
W ×1 at 0.0117 0.5019 0.5113; neighbours 6 O at 1.89–1.92 Å
O ×1 at 0.7592 0.3096 0.5627; neighbours 1 W at 1.92 Å, 1 Cr at 1.95 Å, 2 La at 2.43–2.99 Å
O ×1 at 0.2300 0.2271 0.5140; neighbours 1 W at 1.90 Å, 1 Cr at 1.95 Å, 2 La at 2.55–2.87 Å
O ×1 at 0.7835 0.7679 0.4958; neighbours 1 W at 1.90 Å, 1 Cr at 1.95 Å, 2 La at 2.51–2.90 Å
O ×1 at 0.7446 0.2227 0.0175; neighbours 1 W at 1.91 Å, 1 Cr at 1.95 Å, 2 La at 2.52–2.89 Å
O ×1 at 0.2787 0.7723 0.0047; neighbours 1 W at 1.90 Å, 1 Cr at 1.95 Å, 2 La at 2.58–2.82 Å
O ×1 at 0.2617 0.7013 0.4694; neighbours 1 W at 1.89 Å, 1 Cr at 1.95 Å, 2 La at 2.70–2.75 Å
Volume 112.0 Å³ per formula unit, formation energy −24.37 eV per formula unit